Crystal structures of Ca2Ni10H (computed, ±7 meV/atom)

a) Amm2, 165.9 Å³ per formula unit, relative energy 13 meV/atom
   Ca: 1 H at 2.34 Å, 18 Ni at 2.84–3.20 Å
   Ni: 8 to 9 Ni at 2.40–2.88 Å, 3 to 4 Ca at 2.84–3.20 Å, 0 to 1 H at 1.57 Å
   H: 2 Ni at 1.57 Å, 2 Ca at 2.34 Å

b) Cmm2, 166.4 Å³ per formula unit, relative energy 0 meV/atom
   Ca: 0 to 2 H at 2.45 Å, 18 Ni at 2.75–3.20 Å, 2 Ca at 3.92 Å
   Ni: 0 to 1 H at 1.62–2.14 Å, 8 to 9 Ni at 2.40–2.90 Å, 3 to 4 Ca at 2.75–3.20 Å
   H: 4 Ni at 1.62–2.14 Å, 2 Ca at 2.45 Å

c) Cm, 166.8 Å³ per formula unit, relative energy 7 meV/atom
   Ca: 0 to 1 H at 2.18 Å, 18 Ni at 2.82–3.33 Å, 2 Ca at 3.84–4.03 Å
   Ni: 0 to 1 H at 1.60–1.63 Å, 8 to 9 Ni at 2.39–2.91 Å, 3 to 4 Ca at 2.82–3.33 Å
   H: 3 Ni at 1.60–1.63 Å, 1 Ca at 2.18 Å

* * *

Crystal structures of Ca2Ni3O8

a) C2/m, 143.6 Å³ per formula unit, relative energy 0 meV/atom; a = 10.847 Å, b = 5.760 Å, c = 4.877 Å, β = 109.5 °
   Ca (0.723, 0.000, 0.665): 6 O at 2.23–2.40 Å
   Ni (0.500, 0.500, 0.500): 6 O at 1.86 Å
   Ni (0.500, 0.248, 0.000): 6 O at 1.85–1.94 Å
   O (0.898, 0.500, 0.035): 2 Ni at 1.85 Å, 1 Ca at 2.27 Å
   O (0.905, 0.000, 0.100): 3 Ni at 1.88–1.94 Å, 1 Ca at 2.37 Å
   O (0.600, 0.722, 0.390): 2 Ni at 1.86 Å, 2 Ca at 2.23–2.40 Å
b) P6_3mc, 150.0 Å³ per formula unit, relative energy 144 meV/atom; a = 5.776 Å, c = 10.379 Å
   Ca (0.333, 0.667, 0.525): 6 O at 2.25–2.37 Å
   Ca (0.333, 0.667, 0.940): 4 O at 2.11–2.25 Å
   Ni (0.835, 0.165, 0.747): 6 O at 1.86–1.93 Å
   O (0.152, 0.303, 0.653): 2 Ni at 1.86 Å, 1 Ca at 2.25 Å
   O (0.480, 0.959, 0.345): 2 Ni at 1.89 Å, 2 Ca at 2.11–2.37 Å
   O (0.000, 0.000, 0.837): 3 Ni at 1.90 Å
   O (0.667, 0.333, 0.656): 3 Ni at 1.93 Å, 1 Ca at 2.25 Å

* * *

Crystal structures of Ca2NiWO6 (±6 kJ/mol)

1) P2_1/c, 113.4 Å³ per formula unit, energy above the lowest 0.0 kJ/mol
   Ca: 9 O at 2.32–3.12 Å
   Ni: 6 O at 2.04–2.07 Å
   W: 6 O at 1.91 Å
   O: 1 W at 1.92 Å, 1 Ni at 2.07 Å, 3 Ca at 2.35–2.70 Å
   O: 1 W at 1.91 Å, 1 Ni at 2.06 Å, 3 Ca at 2.34–2.64 Å
   O: 1 W at 1.91 Å, 1 Ni at 2.04 Å, 3 Ca at 2.32–3.12 Å

2) C2/m, 114.1 Å³ per formula unit, energy above the lowest 20.7 kJ/mol
   Ca: 11 O at 2.30–3.06 Å
   Ni: 6 O at 2.03–2.06 Å
   W: 6 O at 1.91 Å
   O: 1 W at 1.91 Å, 1 Ni at 2.06 Å, 3 Ca at 2.30–2.79 Å
   O: 1 W at 1.91 Å, 1 Ni at 2.03 Å, 4 Ca at 2.41–3.06 Å

3) Pnnm, 136.9 Å³ per formula unit, energy above the lowest 138.5 kJ/mol
   Ca: 6 O at 2.34–2.38 Å
   Ni: 6 O at 2.05–2.17 Å, 2 W at 2.57 Å
   W: 6 O at 1.90–1.94 Å, 2 Ni at 2.57 Å
   O: 1 W at 1.90 Å, 1 Ni at 2.17 Å, 2 Ca at 2.38 Å
   O: 1 W at 1.94 Å, 1 Ni at 2.05 Å, 2 Ca at 2.34–2.38 Å

* * *

Crystal structures of Ca2PdAg (±3 kJ/mol)

a) P4/mmm, 92.3 Å³ per formula unit, energy above the lowest 2.4 kJ/mol; a = 5.049 Å, c = 3.622 Å
   Ca (0.000, 0.500, 0.500): 4 Pd at 3.11 Å, 4 Ag at 3.11 Å, 6 Ca at 3.57–3.62 Å
   Ag (0.000, 0.000, 0.000): 8 Ca at 3.11 Å, 2 Ag at 3.62 Å
   Pd (0.500, 0.500, 0.000): 8 Ca at 3.11 Å
b) Fm-3m, 92.4 Å³ per formula unit, energy above the lowest 0.0 kJ/mol; a = 7.175 Å
   Ca (0.750, 0.750, 0.750): 4 Pd at 3.11 Å, 4 Ag at 3.11 Å, 6 Ca at 3.59 Å
   Ag (0.000, 0.000, 0.000): 8 Ca at 3.11 Å
   Pd (0.500, 0.000, 0.000): 8 Ca at 3.11 Å

* * *

Crystal structures of Ca2PdPt

1) Amm2, 90.8 Å³ per formula unit, energy above the lowest 5.2 kJ/mol; a = 4.381 Å, b = 3.909 Å, c = 10.600 Å
   Ca (0.000, 0.000, 0.734): 3 Pt at 2.99–3.02 Å, 4 Pd at 3.01 Å, 10 Ca at 3.70–4.38 Å
   Ca (0.500, 0.500, 0.515): 3 Pd at 3.00–3.02 Å, 4 Pt at 3.01 Å, 10 Ca at 3.70–4.38 Å
   Pd (0.500, 0.500, 0.798): 2 Pt at 2.73 Å, 7 Ca at 3.00–3.02 Å
   Pt (0.000, 0.000, 0.452): 2 Pd at 2.73 Å, 7 Ca at 2.99–3.02 Å

2) Fm-3m, 83.3 Å³ per formula unit, energy above the lowest 0.0 kJ/mol; a = 6.933 Å
   Ca (0.250, 0.750, 0.750): 4 Pt at 3.00 Å, 4 Pd at 3.00 Å, 6 Ca at 3.47 Å
   Pd (0.000, 0.500, 0.500): 8 Ca at 3.00 Å
   Pt (0.500, 0.000, 0.000): 8 Ca at 3.00 Å

* * *

Crystal structures of Ca2PdWO6 (±7 meV/atom)

A) Fm-3m, 127.6 Å³ per formula unit, energy above the lowest 160 meV/atom; a = 7.992 Å
   Ca (0.750, 0.750, 0.750): 12 O at 2.83 Å
   Pd (0.500, 0.000, 0.500): 6 O at 2.10 Å
   W (0.500, 0.000, 0.000): 6 O at 1.89 Å
   O (0.000, 0.263, 0.000): 1 W at 1.89 Å, 1 Pd at 2.10 Å, 4 Ca at 2.83 Å

B) C2/m, 122.5 Å³ per formula unit, energy above the lowest 0 meV/atom; a = 9.554 Å, b = 5.559 Å, c = 5.596 Å, β = 124.4 °
   Ca (0.248, 0.500, 0.226): 7 O at 2.30–2.88 Å
   Pd (0.000, 0.500, 0.500): 6 O at 2.16–2.23 Å
   W (0.000, 0.000, 0.000): 6 O at 1.91 Å
   O (0.727, 0.500, 0.341): 1 W at 1.91 Å, 1 Pd at 2.23 Å, 3 Ca at 2.30–2.88 Å
   O (0.935, 0.240, 0.165): 1 W at 1.91 Å, 1 Pd at 2.16 Å, 2 Ca at 2.37–2.40 Å